## Crystal structures (calculated, from a machine-learned potential, ±0.05 eV per atom)

### LiMg14Nb
Space group P-6m2 (No. 187), 16 atoms in the conventional cell
Cell: a = 6.324 Å, c = 10.027 Å
Li ×1 at 0.0000 0.0000 0.0000; neighbours 12 Mg at 3.11–3.16 Å
Mg ×3 at 0.0021 0.5010 0.0000; neighbours 10 Mg at 3.11–3.18 Å, 2 Li at 3.16 Å
Mg ×3 at 0.0027 0.5013 0.5000; neighbours 10 Mg at 3.08–3.19 Å, 2 Nb at 3.16 Å
Mg ×6 at 0.1611 0.8389 0.2549; neighbours 1 Nb at 3.03 Å, 10 Mg at 3.06–3.27 Å, 1 Li at 3.11 Å
Mg ×2 at 0.6667 0.3333 0.2504; neighbours 12 Mg at 3.11–3.16 Å
Nb ×1 at 0.0000 0.0000 0.5000; neighbours 12 Mg at 3.03–3.16 Å
Volume 347.3 Å³ per formula unit, formation energy 1.07 eV per formula unit
Same arrangement of atoms: CaMg14Co, BaMg14Sb, LiBaMg14, Mg14CoSn

### LiMg6Nb
Space group P4/mmm (No. 123), 8 atoms in the conventional cell
Cell: a = 6.120 Å, c = 4.455 Å
Li ×1 at 0.0000 0.0000 0.5000; neighbours 12 Mg at 3.06–3.16 Å
Mg ×2 at 0.0000 0.5000 0.5000; neighbours 2 Nb at 3.06 Å, 2 Li at 3.06 Å, 8 Mg at 3.11 Å
Mg ×4 at 0.2597 0.2597 0.0000; neighbours 8 Mg at 2.94–3.18 Å, 2 Nb at 3.05 Å, 2 Li at 3.16 Å
Nb ×1 at 0.5000 0.5000 0.5000; neighbours 12 Mg at 3.05 Å
Volume 166.8 Å³ per formula unit, formation energy 0.94 eV per formula unit
Same arrangement of atoms: CaMg6Nb, CaMg6Ti, LiMg6Ti, LiMg6Fe

### LiMg2Ni
Space group Fm-3m (No. 225), 16 atoms in the conventional cell
Cell: a = 6.338 Å
Li ×4 at 0.0000 0.5000 0.0000; neighbours 8 Mg at 2.74 Å
Mg ×8 at 0.2500 0.2500 0.2500; neighbours 4 Ni at 2.74 Å, 4 Li at 2.74 Å, 6 Mg at 3.17 Å
Ni ×4 at 0.0000 0.5000 0.5000; neighbours 8 Mg at 2.74 Å
Volume 63.6 Å³ per formula unit, formation energy -0.35 eV per formula unit
Same arrangement of atoms: NaBa2Sn, Eu2IrZn, Gd2CdHg, LiZnHg2

### LiMg14Ni
Space group Amm2 (No. 38), 32 atoms in the conventional cell
Cell: a = 9.904 Å, b = 6.378 Å, c = 10.698 Å
Li ×2 at 0.0000 0.0000 0.8397; neighbours 10 Mg at 2.86–3.26 Å
Mg ×2 at 0.5000 0.5000 0.8347; neighbours 12 Mg at 3.09–3.23 Å
Mg ×2 at 0.5000 0.0000 0.8366; neighbours 12 Mg at 3.06–3.29 Å
Mg ×4 at 0.0000 0.2488 0.6050; neighbours 1 Ni at 2.83 Å, 8 Mg at 2.96–3.20 Å, 2 Li at 2.97–3.26 Å
Mg ×4 at 0.5000 0.2521 0.5811; neighbours 12 Mg at 3.05–3.30 Å
Mg ×8 at 0.2238 0.2401 0.4083; neighbours 1 Ni at 2.84 Å, 1 Li at 2.86 Å, 10 Mg at 3.02–3.32 Å
Mg ×4 at 0.2421 0.5000 0.6653; neighbours 1 Ni at 2.94 Å, 11 Mg at 2.96–3.22 Å
Mg ×4 at 0.2538 0.0000 0.6643; neighbours 11 Mg at 3.04–3.19 Å, 1 Li at 3.14 Å
Ni ×2 at 0.0000 0.5000 0.8236; neighbours 8 Mg at 2.83–2.94 Å
Volume 337.9 Å³ per formula unit, formation energy 0.22 eV per formula unit

### LiMg6Ni
Space group Cmmm (No. 65), 16 atoms in the conventional cell
Cell: a = 7.369 Å, b = 9.185 Å, c = 4.579 Å
Li ×2 at 0.0000 0.0000 0.5000; neighbours 12 Mg at 2.94–3.18 Å
Mg ×4 at 0.2500 0.7500 0.5000; neighbours 8 Mg at 2.94–3.25 Å, 2 Li at 2.94 Å, 2 Ni at 2.94 Å
Mg ×4 at 0.2821 0.0000 0.0000; neighbours 2 Ni at 2.80 Å, 9 Mg at 2.87–3.25 Å, 2 Li at 3.09 Å
Mg ×4 at 0.0000 0.7594 0.0000; neighbours 8 Mg at 2.87–3.03 Å, 2 Li at 3.18 Å, 2 Ni at 3.30 Å
Ni ×2 at 0.0000 0.5000 0.5000; neighbours 12 Mg at 2.80–3.30 Å
Volume 154.9 Å³ per formula unit, formation energy 0.14 eV per formula unit

### Li6MgNi12O26
Space group P1 (No. 1), 45 atoms in the conventional cell
Cell: a = 7.427 Å, b = 7.623 Å, c = 8.051 Å, α = 77.47 °, β = 75.09 °, γ = 87.04 °
Li ×1 at 0.9752 0.9935 0.4962; neighbours 6 O at 1.97–2.32 Å
Li ×1 at 0.3933 0.9304 0.4386; neighbours 6 O at 2.02–2.30 Å
Li ×1 at 0.5351 0.6867 0.1776; neighbours 6 O at 2.03–2.25 Å
Li ×1 at 0.4383 0.3152 0.8116; neighbours 6 O at 1.94–2.35 Å
Li ×1 at 0.9562 0.6121 0.1084; neighbours 6 O at 1.97–2.36 Å
Li ×1 at 0.8533 0.2609 0.7557; neighbours 6 O at 1.95–2.43 Å
Mg ×1 at 0.0048 0.0016 0.0021; neighbours 6 O at 1.99–2.05 Å
Ni ×1 at 0.0768 0.3843 0.3799; neighbours 6 O at 1.84–1.92 Å
Ni ×1 at 0.2329 0.1506 0.1561; neighbours 6 O at 1.85–2.07 Å
Ni ×1 at 0.1534 0.7726 0.7696; neighbours 6 O at 1.84–1.90 Å
Ni ×1 at 0.3031 0.5439 0.5357; neighbours 6 O at 1.85–1.89 Å
Ni ×1 at 0.4598 0.3068 0.3088; neighbours 6 O at 1.86–1.89 Å
Ni ×1 at 0.6168 0.0689 0.0811; neighbours 6 O at 1.85–1.88 Å
Ni ×1 at 0.3878 0.9213 0.9223; neighbours 6 O at 1.85–1.90 Å
Ni ×1 at 0.5388 0.6937 0.6899; neighbours 6 O at 1.88–2.04 Å
Ni ×1 at 0.6918 0.4616 0.4574; neighbours 6 O at 1.84–2.07 Å
Ni ×1 at 0.8443 0.2307 0.2312; neighbours 6 O at 1.84–1.93 Å
Ni ×1 at 0.7702 0.8434 0.8461; neighbours 6 O at 1.85–1.91 Å
Ni ×1 at 0.9221 0.6134 0.6132; neighbours 6 O at 1.86–2.06 Å
O ×1 at 0.0009 0.0354 0.2416; neighbours 2 Ni at 1.84–1.87 Å, 1 Li at 1.97 Å, 1 Mg at 1.99 Å
O ×1 at 0.0580 0.3680 0.1587; neighbours 3 Ni at 1.84–2.05 Å, 1 Li at 1.97 Å
O ×1 at 0.0771 0.4122 0.6056; neighbours 3 Ni at 1.87–1.89 Å, 1 Li at 2.03 Å
O ×1 at 0.1498 0.7500 0.5425; neighbours 3 Ni at 1.88–1.92 Å, 2 Li at 2.20–2.23 Å
O ×1 at 0.2359 0.1782 0.3819; neighbours 3 Ni at 1.87–1.92 Å, 2 Li at 2.19–2.32 Å
O ×1 at 0.3074 0.5124 0.3085; neighbours 3 Ni at 1.89–1.91 Å, 1 Li at 2.11 Å
O ×1 at 0.1707 0.7865 0.9902; neighbours 2 Ni at 1.84 Å, 1 Mg at 2.00 Å, 1 Li at 2.03 Å
O ×1 at 0.4028 0.9268 0.1510; neighbours 3 Ni at 1.86–2.07 Å, 2 Li at 2.03–2.30 Å
O ×1 at 0.2502 0.1299 0.9278; neighbours 2 Ni at 1.85 Å, 1 Li at 1.94 Å, 1 Mg at 2.00 Å
O ×1 at 0.4621 0.2720 0.0842; neighbours 3 Ni at 1.87 Å, 1 Li at 2.20 Å
O ×1 at 0.3109 0.5678 0.7598; neighbours 3 Ni at 1.87–1.90 Å, 1 Li at 2.11 Å
O ×1 at 0.3709 0.9096 0.6971; neighbours 3 Ni at 1.86–2.01 Å, 1 Li at 2.02 Å
O ×1 at 0.4571 0.3425 0.5349; neighbours 3 Ni at 1.87–1.90 Å, 1 Li at 2.16 Å
O ×1 at 0.5174 0.6822 0.4623; neighbours 3 Ni at 1.85–2.07 Å, 2 Li at 2.05–2.25 Å
O ×1 at 0.6127 0.1006 0.3078; neighbours 3 Ni at 1.88–1.92 Å, 1 Li at 2.05 Å
O ×1 at 0.6823 0.4368 0.2348; neighbours 3 Ni at 1.86–1.93 Å, 2 Li at 2.17–2.36 Å
O ×1 at 0.5433 0.7178 0.9167; neighbours 3 Ni at 1.88 Å, 1 Li at 2.05 Å
O ×1 at 0.7614 0.8593 0.0749; neighbours 2 Ni at 1.86–1.88 Å, 1 Mg at 2.04 Å, 2 Li at 2.07–2.33 Å
O ×1 at 0.6162 0.0520 0.8524; neighbours 3 Ni at 1.87–1.91 Å, 2 Li at 2.30–2.35 Å
O ×1 at 0.8293 0.2100 0.0089; neighbours 2 Ni at 1.85 Å, 1 Li at 1.95 Å, 1 Mg at 2.00 Å
O ×1 at 0.7019 0.4704 0.6815; neighbours 3 Ni at 1.84–2.04 Å, 2 Li at 1.98–2.23 Å
O ×1 at 0.7698 0.8145 0.6208; neighbours 3 Ni at 1.86–1.88 Å, 1 Li at 2.01 Å
O ×1 at 0.8644 0.2446 0.4553; neighbours 3 Ni at 1.84–2.04 Å, 2 Li at 2.04–2.43 Å
O ×1 at 0.9223 0.5806 0.3694; neighbours 3 Ni at 1.84–2.03 Å, 1 Li at 2.01 Å
O ×1 at 0.9277 0.6469 0.8583; neighbours 3 Ni at 1.85–2.06 Å, 1 Li at 2.04 Å
O ×1 at 0.9929 0.9701 0.7587; neighbours 2 Ni at 1.85–1.87 Å, 1 Mg at 2.05 Å, 2 Li at 2.12–2.40 Å
Volume 429.9 Å³ per formula unit, formation energy -58.21 eV per formula unit

### Li7MgNi7O16
Space group P1 (No. 1), 31 atoms in the conventional cell
Cell: a = 4.905 Å, b = 7.408 Å, c = 7.678 Å, α = 99.86 °, β = 100.43 °, γ = 102.96 °
Li ×1 at 0.5008 0.0035 0.5049; neighbours 6 O at 1.96–2.13 Å
Li ×1 at 0.4502 0.2436 0.2211; neighbours 5 O at 1.90–2.17 Å
Li ×1 at 0.4928 0.1173 0.8811; neighbours 6 O at 2.03–2.15 Å
Li ×1 at 0.5006 0.4939 0.9959; neighbours 6 O at 1.95–2.14 Å
Li ×1 at 0.4997 0.3751 0.6267; neighbours 6 O at 2.05–2.09 Å
Li ×1 at 0.5009 0.6210 0.3771; neighbours 6 O at 2.04–2.12 Å
Li ×1 at 0.5401 0.7614 0.7630; neighbours 6 O at 1.90–2.40 Å
Mg ×1 at 0.5056 0.8862 0.1132; neighbours 6 O at 1.98–2.15 Å
Ni ×1 at 0.9998 0.1245 0.3693; neighbours 6 O at 1.87–2.17 Å
Ni ×1 at 0.0014 0.2494 0.7540; neighbours 6 O at 1.86–1.92 Å
Ni ×1 at 0.9882 0.3718 0.1206; neighbours 6 O at 1.86–2.13 Å
Ni ×1 at 0.0002 0.4996 0.5008; neighbours 6 O at 1.89–2.08 Å
Ni ×1 at 0.0053 0.6264 0.8761; neighbours 6 O at 1.85–2.10 Å
Ni ×1 at 0.9994 0.7496 0.2486; neighbours 6 O at 1.86–1.93 Å
Ni ×1 at 0.0076 0.8778 0.6345; neighbours 6 O at 1.85–2.23 Å
O ×1 at 0.7669 0.0067 0.7304; neighbours 2 Ni at 1.85 Å, 3 Li at 1.96–2.13 Å
O ×1 at 0.7429 0.1477 0.1379; neighbours 2 Ni at 1.86–2.04 Å, 2 Li at 1.90–2.07 Å, 1 Mg at 1.98 Å
O ×1 at 0.2280 0.1205 0.6381; neighbours 3 Ni at 1.87–2.17 Å, 3 Li at 2.07 Å
O ×1 at 0.7957 0.2563 0.5184; neighbours 3 Ni at 1.90–1.93 Å, 2 Li at 2.07 Å
O ×1 at 0.7724 0.5073 0.2469; neighbours 3 Ni at 1.88–2.08 Å, 3 Li at 2.04–2.17 Å
O ×1 at 0.2269 0.3674 0.3806; neighbours 3 Ni at 1.87–2.13 Å, 3 Li at 2.02–2.09 Å
O ×1 at 0.7727 0.3807 0.8657; neighbours 3 Ni at 1.87–2.07 Å, 3 Li at 2.05–2.15 Å
O ×1 at 0.2109 0.2624 0.9857; neighbours 2 Ni at 1.86 Å, 3 Li at 1.95–2.12 Å
O ×1 at 0.7737 0.6318 0.6205; neighbours 3 Ni at 1.89–2.09 Å, 3 Li at 2.00–2.08 Å
O ×1 at 0.2309 0.6241 0.1356; neighbours 3 Ni at 1.86–2.10 Å, 2 Li at 2.08–2.14 Å, 1 Mg at 2.15 Å
O ×1 at 0.7805 0.7369 0.0188; neighbours 2 Ni at 1.87–1.90 Å, 2 Li at 1.96–2.16 Å, 1 Mg at 2.08 Å
O ×1 at 0.2277 0.4924 0.7544; neighbours 3 Ni at 1.89–2.08 Å, 3 Li at 2.05–2.21 Å
O ×1 at 0.7707 0.8815 0.3588; neighbours 3 Ni at 1.87–2.23 Å, 1 Mg at 2.10 Å, 2 Li at 2.12 Å
O ×1 at 0.2077 0.7433 0.4848; neighbours 3 Ni at 1.90–1.93 Å, 3 Li at 2.08–2.40 Å
O ×1 at 0.2429 0.9901 0.2699; neighbours 2 Ni at 1.87–1.90 Å, 2 Li at 1.98–2.06 Å, 1 Mg at 2.10 Å
O ×1 at 0.2567 0.8499 0.8665; neighbours 2 Ni at 1.85–2.04 Å, 2 Li at 1.90–2.03 Å, 1 Mg at 2.00 Å
Volume 260.8 Å³ per formula unit, formation energy -48.49 eV per formula unit

### Li3MgNiO4
Space group I4_1/a (No. 88), 144 atoms in the conventional cell, origin choice 2
Cell: a = 9.941 Å, c = 14.417 Å
Li ×16 at 0.6707 0.2340 0.8157; neighbours 4 O at 1.87–1.98 Å
Li ×16 at 0.1585 0.7479 0.8078; neighbours 4 O at 1.92–2.03 Å
Li ×16 at 0.0010 0.5796 0.6904; neighbours 4 O at 1.88–1.97 Å
Mg ×16 at 0.6453 0.2184 0.0647; neighbours 5 O at 1.95–2.38 Å
Ni ×16 at 0.7384 0.4862 0.0634; neighbours 4 O at 1.79–1.95 Å
O ×16 at 0.8213 0.3264 0.0619; neighbours 1 Ni at 1.79 Å, 3 Li at 1.91–2.03 Å, 1 Mg at 2.05 Å
O ×16 at 0.6588 0.1487 0.9366; neighbours 1 Ni at 1.80 Å, 3 Li at 1.87–1.97 Å, 1 Mg at 1.98 Å
O ×16 at 0.1469 0.1858 0.8154; neighbours 3 Li at 1.93–1.98 Å, 1 Ni at 1.95 Å, 2 Mg at 1.95–2.38 Å
O ×16 at 0.1755 0.6528 0.6903; neighbours 1 Ni at 1.86 Å, 3 Li at 1.88–1.95 Å, 1 Mg at 1.95 Å
Volume 89.1 Å³ per formula unit, formation energy -17.83 eV per formula unit

## LiMg polymorphs (±7 meV/atom)

A) Imma, 40.8 Å³ per formula unit, energy above the lowest 0 meV/atom
   Li: 2 Li at 2.86 Å, 6 Mg at 2.97–2.99 Å
   Mg: 6 Li at 2.97–2.99 Å, 6 Mg at 3.11–3.42 Å
B) C2/m, 40.8 Å³ per formula unit, energy above the lowest 0 meV/atom
   Li: 2 Li at 2.85 Å, 6 Mg at 2.97–2.99 Å
   Mg: 6 Li at 2.97–2.99 Å, 6 Mg at 3.11–3.41 Å
C) P3m1, 42.9 Å³ per formula unit, energy above the lowest 35 meV/atom
   Li: 9 Li at 3.08–3.13 Å, 3 Mg at 3.13 Å
   Li: 9 Li at 3.08–3.13 Å, 3 Mg at 3.09 Å
   Li: 6 Mg at 3.08–3.10 Å, 6 Li at 3.13 Å
   Mg: 6 Li at 3.10–3.13 Å, 6 Mg at 3.13 Å
   Mg: 3 Li at 3.09 Å, 9 Mg at 3.13–3.19 Å
   Mg: 3 Li at 3.08 Å, 9 Mg at 3.13–3.19 Å
D) Pm-3m, 40.5 Å³ per formula unit, energy above the lowest 0 meV/atom
   Li: 8 Mg at 2.97 Å
   Mg: 8 Li at 2.97 Å, 6 Mg at 3.43 Å
E) Cmmm, 42.0 Å³ per formula unit, energy above the lowest 25 meV/atom
   Li: 4 Mg at 3.00 Å, 4 Li at 3.02 Å
   Mg: 4 Li at 3.00 Å, 6 Mg at 3.02–3.46 Å
F) Pm-3m, 40.4 Å³ per formula unit, energy above the lowest 0 meV/atom
   Li: 8 Mg at 2.97 Å
   Mg: 8 Li at 2.97 Å, 6 Mg at 3.43 Å
G) Cm, 41.0 Å³ per formula unit, energy above the lowest 5 meV/atom
   Li: 2 Li at 2.92 Å, 6 Mg at 2.96–3.02 Å
   Li: 4 Li at 2.88–2.92 Å, 4 Mg at 3.00–3.03 Å
   Li: 2 Li at 2.88 Å, 6 Mg at 2.94–2.98 Å
   Mg: 6 Li at 2.95–3.00 Å, 5 Mg at 3.09–3.41 Å
   Mg: 6 Li at 2.98–3.03 Å, 6 Mg at 3.10–3.41 Å
   Mg: 4 Li at 2.94–2.96 Å, 7 Mg at 3.09–3.41 Å
H) Cmmm, 40.7 Å³ per formula unit, energy above the lowest 2 meV/atom
   Li: 8 Mg at 2.93–2.98 Å
   Li: 2 Li at 2.90 Å, 6 Mg at 2.98–3.02 Å
   Mg: 6 Li at 2.93–2.98 Å, 6 Mg at 3.08–3.41 Å
   Mg: 8 Li at 2.98–3.02 Å, 6 Mg at 3.41 Å

## Crystal structures (±1.2 kcal/mol per atom)

### LiMg
Space group Imma (No. 74), 8 atoms in the conventional cell
Cell: a = 3.420 Å, b = 4.895 Å, c = 9.740 Å
Li ×4 at 0.5000 0.2500 0.8675
Mg ×4 at 0.5000 0.7500 0.6168
Volume 40.8 Å³ per formula unit, formation energy -2 kcal/mol

---

### LiMg3
Space group Imm2 (No. 44), 8 atoms in the conventional cell
Cell: a = 3.168 Å, b = 10.105 Å, c = 5.454 Å
Li ×2 at 0.5000 0.0000 0.8336
Mg ×2 at 0.0000 0.0000 0.3394
Mg ×4 at 0.0000 0.2473 0.9971
Volume 87.3 Å³ per formula unit, formation energy -2 kcal/mol

## LiMg14E (P-6m2), E = Cr, Mo and W (±5 kJ/mol per atom)

compound: LiMg14Cr, LiMg14Mo, LiMg14W
a (Å): 6.317, 6.277, 6.261
c (Å): 10.122, 9.991, 9.996
E–Mg distance (Å): 3.07, 2.97, 2.97
formation energy (kJ/mol): 86, 159, 229